Crystal structure (calculated, ±0.7 kcal/mol per atom)

### MgMn6O10F2
Space group P2/m (No. 10), 19 atoms in the conventional cell
Cell: a = 5.022 Å, b = 2.832 Å, c = 14.407 Å, β = 97.45 °
Mg ×1 at 0.5000 0.0000 0.0000; neighbours 6 O at 2.01–2.06 Å
Mn ×1 at 0.0000 0.0000 0.0000; neighbours 6 O at 1.93–2.26 Å
Mn ×2 at 0.9882 0.0000 0.3523; neighbours 4 O at 1.82–1.88 Å, 2 F at 1.98 Å
Mn ×2 at 0.4991 0.5000 0.1946; neighbours 4 O at 1.88 Å, 1 F at 2.28 Å
Mn ×1 at 0.5000 0.5000 0.5000; neighbours 6 O at 1.89–2.33 Å
O ×2 at 0.1484 0.5000 0.5904; neighbours 3 Mn at 1.82–2.33 Å
O ×2 at 0.2140 0.5000 0.9563; neighbours 2 Mn at 1.93 Å, 2 Mg at 2.06 Å
O ×2 at 0.3366 0.0000 0.1202; neighbours 3 Mn at 1.90–2.26 Å, 1 Mg at 2.01 Å
O ×2 at 0.3078 0.0000 0.7422; neighbours 3 Mn at 1.88 Å
O ×2 at 0.3171 0.0000 0.4314; neighbours 3 Mn at 1.88 Å
F ×2 at 0.1487 0.5000 0.2811; neighbours 3 Mn at 1.98–2.28 Å
Volume 203.1 Å³ per formula unit, formation energy -924 kcal/mol

---

Crystal structures (±0.03 eV per atom)

MgMn6O7F5
Space group P1 (No. 1), 19 atoms in the conventional cell
Cell: a = 5.081 Å, b = 5.581 Å, c = 7.637 Å, α = 82.61 °, β = 86.50 °, γ = 84.83 °
Mg ×1 at 0.4970 0.8380 0.1626; neighbours 2 F at 1.95–1.96 Å, 4 O at 2.01–2.08 Å
Mn ×1 at 0.4180 0.4528 0.9934; neighbours 4 O at 1.86–2.01 Å, 1 F at 1.98 Å
Mn ×1 at 0.5353 0.8509 0.6771; neighbours 3 F at 2.08–2.49 Å, 3 O at 2.12–2.21 Å
Mn ×1 at 0.5750 0.2238 0.3357; neighbours 4 O at 1.88–2.01 Å, 1 F at 1.95 Å
Mn ×1 at 0.9980 0.3291 0.6659; neighbours 3 O at 1.88–1.91 Å, 3 F at 1.98–2.12 Å, 1 Mn at 2.74 Å
Mn ×1 at 0.9969 0.6715 0.3453; neighbours 3 O at 1.82–2.09 Å, 3 F at 1.97–2.22 Å
Mn ×1 at 0.9962 0.0015 0.9649; neighbours 4 O at 1.82–2.28 Å, 2 F at 1.98–2.14 Å, 1 Mn at 2.74 Å
O ×1 at 0.8580 0.3887 0.4362; neighbours 3 Mn at 1.82–2.01 Å
O ×1 at 0.8552 0.0327 0.7460; neighbours 3 Mn at 1.84–2.12 Å
O ×1 at 0.6233 0.1709 0.0970; neighbours 3 Mn at 1.88–2.28 Å, 1 Mg at 2.01 Å
O ×1 at 0.6735 0.8772 0.3953; neighbours 3 Mn at 1.96–2.21 Å, 1 Mg at 2.08 Å
O ×1 at 0.3489 0.5092 0.2422; neighbours 3 Mn at 1.96–2.09 Å, 1 Mg at 2.05 Å
O ×1 at 0.3418 0.7845 0.9324; neighbours 3 Mn at 1.86–2.13 Å, 1 Mg at 2.04 Å
O ×1 at 0.1412 0.2866 0.8900; neighbours 3 Mn at 1.82–2.01 Å
F ×1 at 0.8404 0.7028 0.0769; neighbours 1 Mg at 1.95 Å, 2 Mn at 1.98–2.22 Å
F ×1 at 0.6437 0.4922 0.7725; neighbours 3 Mn at 1.98–2.11 Å
F ×1 at 0.3597 0.1778 0.5563; neighbours 3 Mn at 1.95–2.12 Å
F ×1 at 0.1599 0.6377 0.5931; neighbours 3 Mn at 1.98–2.49 Å
F ×1 at 0.1378 0.9712 0.2257; neighbours 1 Mg at 1.96 Å, 2 Mn at 1.97–2.14 Å
Volume 213.6 Å³ per formula unit, formation energy -45.18 eV per formula unit

MgMn6O8F4
Space group P1 (No. 1), 19 atoms in the conventional cell
Cell: a = 5.124 Å, b = 5.740 Å, c = 7.380 Å, α = 81.42 °, β = 84.79 °, γ = 79.25 °
Mg ×1 at 0.5281 0.8291 0.1606; neighbours 2 F at 1.96–2.04 Å, 4 O at 1.99–2.20 Å
Mn ×1 at 0.3215 0.4768 0.9809; neighbours 4 O at 1.96–2.44 Å, 2 F at 2.22–2.43 Å
Mn ×1 at 0.5498 0.8618 0.6738; neighbours 4 O at 1.85–2.10 Å, 1 F at 1.97 Å
Mn ×1 at 0.5598 0.2361 0.3702; neighbours 4 O at 1.89–1.97 Å, 1 F at 2.12 Å
Mn ×1 at 0.9849 0.2953 0.6503; neighbours 4 O at 1.81–1.85 Å, 2 F at 2.00 Å, 1 Mn at 2.72 Å
Mn ×1 at 0.0138 0.6724 0.3406; neighbours 4 O at 1.86–2.09 Å, 2 F at 1.90–2.27 Å
Mn ×1 at 0.0126 0.0024 0.9760; neighbours 4 O at 1.82–2.07 Å, 2 F at 2.02–2.23 Å, 1 Mn at 2.72 Å
O ×1 at 0.8603 0.3580 0.4190; neighbours 3 Mn at 1.84–2.09 Å
O ×1 at 0.8472 0.0320 0.7461; neighbours 3 Mn at 1.81–2.10 Å
O ×1 at 0.9129 0.7143 0.0999; neighbours 3 Mn at 1.86–2.44 Å, 1 Mg at 1.99 Å
O ×1 at 0.6851 0.8882 0.4153; neighbours 3 Mn at 1.96–1.98 Å, 1 Mg at 2.20 Å
O ×1 at 0.3131 0.1390 0.5717; neighbours 3 Mn at 1.84–1.95 Å
O ×1 at 0.3703 0.5286 0.2596; neighbours 3 Mn at 1.89–2.16 Å, 1 Mg at 2.05 Å
O ×1 at 0.3888 0.8218 0.9089; neighbours 3 Mn at 1.85–2.07 Å, 1 Mg at 2.06 Å
O ×1 at 0.0945 0.2930 0.8821; neighbours 3 Mn at 1.82–1.96 Å
F ×1 at 0.6160 0.1654 0.0935; neighbours 1 Mg at 2.04 Å, 3 Mn at 2.12–2.23 Å
F ×1 at 0.6514 0.5110 0.7255; neighbours 3 Mn at 1.97–2.43 Å
F ×1 at 0.1171 0.6063 0.5866; neighbours 2 Mn at 1.90–2.00 Å
F ×1 at 0.1728 0.0090 0.2144; neighbours 1 Mg at 1.96 Å, 2 Mn at 2.02–2.27 Å
Volume 210.4 Å³ per formula unit, formation energy -43.42 eV per formula unit

MgMn12O17F7
Space group P1 (No. 1), 37 atoms in the conventional cell
Cell: a = 4.660 Å, b = 5.605 Å, c = 14.687 Å, α = 90.32 °, β = 93.72 °, γ = 90.61 °
Mg ×1 at 0.5014 0.9161 0.5850; neighbours 2 F at 1.89–2.05 Å, 4 O at 1.90–2.03 Å
Mn ×1 at 0.0152 0.6416 0.5898; neighbours 5 O at 1.81–2.14 Å, 1 F at 2.44 Å, 2 Mn at 2.70–2.73 Å
Mn ×1 at 0.0273 0.1454 0.7528; neighbours 4 O at 1.97–2.30 Å, 2 F at 2.07–2.30 Å
Mn ×1 at 0.9965 0.8367 0.9256; neighbours 4 O at 1.84–2.20 Å, 2 F at 2.02–2.25 Å
Mn ×1 at 0.0489 0.8364 0.2538; neighbours 4 O at 1.81–2.04 Å, 2 F at 1.92–2.26 Å
Mn ×1 at 0.0286 0.1956 0.4158; neighbours 4 O at 1.97–2.31 Å, 2 F at 2.04–2.28 Å
Mn ×1 at 0.9969 0.1611 0.0927; neighbours 3 O at 1.87–2.01 Å, 3 F at 2.00–2.11 Å
Mn ×1 at 0.4944 0.6498 0.0802; neighbours 4 O at 1.90–2.00 Å, 2 F at 2.05–2.11 Å
Mn ×1 at 0.5283 0.6525 0.4025; neighbours 5 O at 1.79–2.10 Å, 1 F at 2.05 Å
Mn ×1 at 0.4562 0.6182 0.7532; neighbours 5 O at 1.82–1.97 Å, 1 F at 2.00 Å, 1 Mn at 2.75 Å
Mn ×1 at 0.4698 0.3537 0.9106; neighbours 4 O at 1.81–1.96 Å, 2 F at 1.93–1.98 Å, 1 Mn at 2.75 Å
Mn ×1 at 0.5050 0.3942 0.5768; neighbours 5 O at 1.74–1.93 Å, 1 F at 1.92 Å, 2 Mn at 2.70–2.73 Å
Mn ×1 at 0.5104 0.3694 0.2419; neighbours 5 O at 1.82–1.99 Å, 1 F at 1.98 Å
O ×1 at 0.2199 0.8477 0.6813; neighbours 3 Mn at 1.96–2.20 Å, 1 Mg at 2.03 Å
O ×1 at 0.2691 0.8741 0.3591; neighbours 3 Mn at 1.81–2.31 Å
O ×1 at 0.1930 0.8828 0.0374; neighbours 3 Mn at 1.84–2.01 Å
O ×1 at 0.2266 0.0893 0.8733; neighbours 3 Mn at 1.91–1.97 Å
O ×1 at 0.2966 0.1677 0.5243; neighbours 2 Mn at 1.74–1.97 Å, 1 Mg at 1.90 Å
O ×1 at 0.2354 0.1277 0.1990; neighbours 3 Mn at 1.87–2.04 Å
O ×1 at 0.3209 0.6403 0.5151; neighbours 3 Mn at 1.84–1.97 Å, 1 Mg at 2.00 Å
O ×1 at 0.2348 0.5731 0.8496; neighbours 3 Mn at 1.82–2.20 Å
O ×1 at 0.2548 0.3984 0.6766; neighbours 4 Mn at 1.87–2.14 Å
O ×1 at 0.3322 0.4031 0.3531; neighbours 3 Mn at 1.79–2.09 Å
O ×1 at 0.2947 0.6026 0.1874; neighbours 3 Mn at 1.82–2.04 Å
O ×1 at 0.6884 0.6183 0.9703; neighbours 3 Mn at 1.91–2.02 Å
O ×1 at 0.6687 0.3717 0.8089; neighbours 3 Mn at 1.81–2.30 Å
O ×1 at 0.6920 0.6414 0.6516; neighbours 3 Mn at 1.81–1.93 Å, 1 Mg at 2.01 Å
O ×1 at 0.7869 0.4486 0.4941; neighbours 4 Mn at 1.87–2.19 Å
O ×1 at 0.7207 0.3829 0.1382; neighbours 3 Mn at 1.87–2.00 Å
O ×1 at 0.7595 0.6123 0.3080; neighbours 3 Mn at 1.83–2.04 Å
F ×1 at 0.2385 0.3807 0.0141; neighbours 3 Mn at 1.93–2.11 Å
F ×1 at 0.7359 0.8566 0.8103; neighbours 3 Mn at 2.00–2.30 Å
F ×1 at 0.7655 0.9019 0.4787; neighbours 1 Mg at 2.05 Å, 3 Mn at 2.05–2.44 Å
F ×1 at 0.7419 0.1586 0.6387; neighbours 1 Mg at 1.89 Å, 2 Mn at 1.92–2.07 Å
F ×1 at 0.7348 0.1351 0.9794; neighbours 3 Mn at 1.98–2.25 Å
F ×1 at 0.7746 0.8781 0.1520; neighbours 3 Mn at 1.92–2.11 Å
F ×1 at 0.7637 0.1290 0.3024; neighbours 3 Mn at 1.98–2.26 Å
Volume 382.8 Å³ per formula unit, formation energy -79.33 eV per formula unit

MgMn6O11F
Space group P1 (No. 1), 19 atoms in the conventional cell
Cell: a = 4.881 Å, b = 4.988 Å, c = 8.446 Å, α = 89.29 °, β = 89.17 °, γ = 79.38 °
Mg ×1 at 0.4858 0.0375 0.3299; neighbours 5 O at 1.92–2.13 Å, 1 F at 1.99 Å
Mn ×1 at 0.9885 0.9886 0.9855; neighbours 5 O at 1.76–1.99 Å, 1 F at 2.10 Å, 1 Mn at 2.71 Å
Mn ×1 at 0.0023 0.9997 0.6650; neighbours 6 O at 1.84–2.03 Å, 2 Mn at 2.71–2.78 Å
Mn ×1 at 0.9934 0.9836 0.3367; neighbours 5 O at 1.79–1.95 Å, 1 F at 1.98 Å, 1 Mn at 2.78 Å
Mn ×1 at 0.5512 0.5433 0.1500; neighbours 5 O at 1.85–2.14 Å, 1 Mn at 2.81 Å
Mn ×1 at 0.4521 0.4525 0.8295; neighbours 5 O at 1.90–2.22 Å, 2 Mn at 2.80 Å
Mn ×1 at 0.5366 0.5304 0.5045; neighbours 5 O at 1.84–2.21 Å, 1 Mn at 2.80 Å
O ×1 at 0.8278 0.8466 0.8305; neighbours 2 Mn at 1.76–1.85 Å
O ×1 at 0.7990 0.8465 0.4890; neighbours 3 Mn at 1.79–2.21 Å, 1 Mg at 2.13 Å
O ×1 at 0.7994 0.8513 0.1714; neighbours 3 Mn at 1.89–2.14 Å, 1 Mg at 2.11 Å
O ×1 at 0.7026 0.3056 0.9922; neighbours 3 Mn at 1.85–1.91 Å
O ×1 at 0.6988 0.3037 0.6642; neighbours 3 Mn at 1.84–1.91 Å
O ×1 at 0.7111 0.3157 0.3278; neighbours 1 Mg at 1.92 Å, 3 Mn at 1.94 Å
O ×1 at 0.2877 0.6806 0.9968; neighbours 3 Mn at 1.87–1.92 Å
O ×1 at 0.2863 0.6790 0.6618; neighbours 3 Mn at 1.86–1.91 Å
O ×1 at 0.3202 0.7047 0.3269; neighbours 3 Mn at 1.91–1.95 Å, 1 Mg at 1.98 Å
O ×1 at 0.1730 0.1474 0.8267; neighbours 3 Mn at 1.84–2.22 Å
O ×1 at 0.1771 0.1440 0.4866; neighbours 2 Mn at 1.84–1.92 Å, 1 Mg at 1.99 Å
F ×1 at 0.1933 0.1533 0.1678; neighbours 2 Mn at 1.98–2.10 Å, 1 Mg at 1.99 Å
Volume 202.1 Å³ per formula unit, formation energy -37.84 eV per formula unit

MgMn6O7F5
Space group P1 (No. 1), 19 atoms in the conventional cell
Cell: a = 5.641 Å, b = 5.916 Å, c = 7.494 Å, α = 106.51 °, β = 98.15 °, γ = 113.86 °
Mg ×1 at 0.9903 0.4918 0.0081; neighbours 2 F at 1.93 Å, 4 O at 2.03–2.19 Å
Mn ×1 at 0.3632 0.4740 0.8153; neighbours 4 O at 1.92–1.96 Å, 2 F at 2.05–2.58 Å
Mn ×1 at 0.6680 0.9741 0.6501; neighbours 3 O at 1.82–2.01 Å, 3 F at 1.98–2.16 Å, 1 Mn at 2.81 Å
Mn ×1 at 0.3464 0.0182 0.3522; neighbours 3 O at 1.88–2.02 Å, 3 F at 1.92–2.18 Å, 1 Mn at 2.81 Å
Mn ×1 at 0.6399 0.5673 0.2147; neighbours 5 O at 1.92–2.08 Å
Mn ×1 at 0.0008 0.5023 0.5058; neighbours 4 O at 1.91–1.99 Å, 2 F at 2.21–2.50 Å
Mn ×1 at 0.0213 0.9943 0.9953; neighbours 2 O at 2.05–2.08 Å, 4 F at 2.06–2.13 Å
O ×1 at 0.3769 0.6571 0.6396; neighbours 3 Mn at 1.90–1.92 Å
O ×1 at 0.0273 0.6680 0.3081; neighbours 3 Mn at 1.97–2.02 Å, 1 Mg at 2.13 Å
O ×1 at 0.5817 0.8729 0.3866; neighbours 3 Mn at 1.82–2.08 Å
O ×1 at 0.6278 0.3411 0.3624; neighbours 3 Mn at 1.90–1.95 Å
O ×1 at 0.9739 0.3349 0.7022; neighbours 3 Mn at 1.96–2.01 Å, 1 Mg at 2.19 Å
O ×1 at 0.2836 0.3761 0.0329; neighbours 3 Mn at 1.92–2.05 Å, 1 Mg at 2.03 Å
O ×1 at 0.7228 0.6380 0.9876; neighbours 3 Mn at 1.92–2.08 Å, 1 Mg at 2.03 Å
F ×1 at 0.0947 0.1498 0.3026; neighbours 3 Mn at 1.92–2.50 Å
F ×1 at 0.4090 0.1615 0.6489; neighbours 3 Mn at 2.05–2.16 Å
F ×1 at 0.7302 0.1229 0.9348; neighbours 1 Mg at 1.93 Å, 2 Mn at 1.98–2.12 Å
F ×1 at 0.9374 0.8221 0.6965; neighbours 3 Mn at 2.07–2.21 Å
F ×1 at 0.2763 0.8336 0.0396; neighbours 1 Mg at 1.93 Å, 3 Mn at 2.06–2.58 Å
Volume 209.6 Å³ per formula unit, formation energy -45.76 eV per formula unit

MgMn6O6F6
Space group P1 (No. 1), 19 atoms in the conventional cell
Cell: a = 5.155 Å, b = 5.859 Å, c = 7.404 Å, α = 84.92 °, β = 84.62 °, γ = 78.90 °
Mg ×1 at 0.4757 0.1857 0.8165; neighbours 3 F at 1.96–2.15 Å, 3 O at 1.98–2.05 Å
Mn ×1 at 0.6114 0.5683 0.0366; neighbours 3 O at 2.03–2.14 Å, 2 F at 2.15–2.28 Å
Mn ×1 at 0.4707 0.7544 0.6052; neighbours 3 O at 2.00–2.33 Å, 2 F at 2.08–2.24 Å
Mn ×1 at 0.4738 0.1780 0.3381; neighbours 3 O at 1.88–1.90 Å, 3 F at 2.01–2.58 Å
Mn ×1 at 0.9770 0.3291 0.6642; neighbours 3 O at 1.87–1.93 Å, 3 F at 1.92–2.26 Å
Mn ×1 at 0.0109 0.6841 0.3202; neighbours 3 O at 1.85–1.91 Å, 3 F at 1.97–2.25 Å
Mn ×1 at 0.0086 0.0004 0.9969; neighbours 2 O at 1.84–1.86 Å, 4 F at 1.96–2.11 Å
O ×1 at 0.9214 0.7173 0.0817; neighbours 3 Mn at 1.84–2.03 Å
O ×1 at 0.6370 0.4681 0.7638; neighbours 3 Mn at 1.90–2.14 Å, 1 Mg at 1.98 Å
O ×1 at 0.6850 0.8813 0.3935; neighbours 3 Mn at 1.90–2.00 Å
O ×1 at 0.3177 0.1557 0.5776; neighbours 3 Mn at 1.88–2.33 Å, 1 Mg at 2.05 Å
O ×1 at 0.3492 0.4937 0.2634; neighbours 3 Mn at 1.89–2.12 Å
O ×1 at 0.0969 0.2808 0.8981; neighbours 2 Mn at 1.86 Å, 1 Mg at 1.98 Å
F ×1 at 0.8460 0.3744 0.4262; neighbours 3 Mn at 1.92–2.58 Å
F ×1 at 0.8315 0.9996 0.7709; neighbours 1 Mg at 1.96 Å, 2 Mn at 1.98–2.26 Å
F ×1 at 0.6252 0.1768 0.0784; neighbours 3 Mn at 2.01–2.28 Å, 1 Mg at 2.15 Å
F ×1 at 0.3887 0.8627 0.8903; neighbours 1 Mg at 2.04 Å, 3 Mn at 2.08–2.24 Å
F ×1 at 0.1115 0.6568 0.5726; neighbours 3 Mn at 1.97–2.20 Å
F ×1 at 0.1754 0.0066 0.2225; neighbours 3 Mn at 1.96–2.26 Å
Volume 217.9 Å³ per formula unit, formation energy -46.72 eV per formula unit